## Crystal structures (computed, machine-learned potential, ±3 kJ/mol per atom)

MgFe6O11F
Space group P1 (No. 1), 19 atoms in the conventional cell
Cell: a = 5.093 Å, b = 5.549 Å, c = 7.237 Å, α = 80.85 °, β = 87.08 °, γ = 85.58 °
Mg ×1 at 0.0061 0.9948 0.5058
Fe ×1 at 0.5154 0.1448 0.3141
Fe ×1 at 0.4879 0.5062 0.9967
Fe ×1 at 0.5115 0.8429 0.6689
Fe ×1 at 0.9133 0.6209 0.2928
Fe ×1 at 0.0507 0.4095 0.7051
Fe ×1 at 0.0372 0.0213 0.0036
O ×1 at 0.8596 0.6653 0.5548
O ×1 at 0.8494 0.9771 0.2356
O ×1 at 0.8458 0.3126 0.9237
O ×1 at 0.6564 0.8113 0.8852
O ×1 at 0.6309 0.4576 0.2430
O ×1 at 0.6451 0.1342 0.5532
O ×1 at 0.3618 0.8734 0.4296
O ×1 at 0.3560 0.5482 0.7473
O ×1 at 0.3359 0.1870 0.0992
O ×1 at 0.1610 0.0472 0.7544
O ×1 at 0.1580 0.6999 0.0818
F ×1 at 0.1318 0.3289 0.4248
Volume 201.2 Å³ per formula unit, formation energy -3004 kJ/mol

MgFe4O4F4
Space group P1 (No. 1), 13 atoms in the conventional cell
Cell: a = 3.029 Å, b = 5.167 Å, c = 10.321 Å, α = 98.65 °, β = 90.42 °, γ = 104.57 °
Mg ×1 at 0.5276 0.0349 0.7627
Fe ×1 at 0.0028 0.9638 0.0291
Fe ×1 at 0.9959 0.9528 0.5067
Fe ×1 at 0.7630 0.4917 0.6298
Fe ×1 at 0.3520 0.6282 0.2365
O ×1 at 0.4122 0.7578 0.5917
O ×1 at 0.4218 0.7727 0.0825
O ×1 at 0.8970 0.7288 0.3354
O ×1 at 0.1122 0.2303 0.6788
F ×1 at 0.9320 0.8069 0.8239
F ×1 at 0.1374 0.2512 0.1834
F ×1 at 0.5973 0.1829 0.9485
F ×1 at 0.5989 0.1980 0.4553
Volume 154.4 Å³ per formula unit, formation energy -2747 kJ/mol

Na2MnFeF7
Space group P3_1 (No. 144), 66 atoms in the conventional cell
Cell: a = 7.425 Å, c = 17.798 Å
Na ×3 at 0.3963 0.5129 0.9977
Na ×3 at 0.6364 0.0973 0.6606
Na ×3 at 0.1921 0.1072 0.6789
Na ×3 at 0.1582 0.0742 0.1730
Mn ×3 at 0.3640 0.5177 0.5030
Mn ×3 at 0.6541 0.1526 0.1597
Fe ×3 at 0.7100 0.6991 0.6667
Fe ×3 at 0.6589 0.6526 0.1663
F ×3 at 0.3723 0.9352 0.2085
F ×3 at 0.6267 0.5624 0.4462
F ×3 at 0.8973 0.4655 0.3815
F ×3 at 0.1692 0.5324 0.2750
F ×3 at 0.6416 0.1825 0.5235
F ×3 at 0.3930 0.6000 0.1304
F ×3 at 0.3097 0.9203 0.6046
F ×3 at 0.7028 0.6076 0.0644
F ×3 at 0.1060 0.1400 0.2854
F ×3 at 0.8186 0.0423 0.3904
F ×3 at 0.0505 0.8324 0.4764
F ×3 at 0.9319 0.7170 0.2039
F ×3 at 0.4406 0.2439 0.9351
F ×3 at 0.6277 0.8357 0.7385
Volume 141.6 Å³ per formula unit, formation energy -3055 kJ/mol

NaMnFeF6
Space group P321 (No. 150), 27 atoms in the conventional cell
Cell: a = 9.003 Å, c = 4.940 Å
Na ×3 at 0.6294 0.0000 0.0000
Mn ×3 at 0.2986 0.0000 0.5000
Fe ×2 at 0.3333 0.6667 0.4987
Fe ×1 at 0.0000 0.0000 0.0000
F ×6 at 0.1295 0.5360 0.2840
F ×6 at 0.1050 0.2020 0.2249
F ×6 at 0.4579 0.2309 0.2880
Volume 115.6 Å³ per formula unit, formation energy -2475 kJ/mol

Pb2MnFe2O3F12
Space group Pm (No. 6), 20 atoms in the conventional cell
Cell: a = 9.104 Å, b = 3.884 Å, c = 9.133 Å, β = 117.65 °
Mn ×1 at 0.0046 0.0000 0.7646
Fe ×1 at 0.2304 0.0000 0.2311
Fe ×1 at 0.7644 0.0000 0.0039
Pb ×1 at 0.6600 0.5000 0.3702
Pb ×1 at 0.3702 0.5000 0.6559
O ×1 at 0.0104 0.5000 0.4003
O ×1 at 0.5774 0.5000 0.5782
O ×1 at 0.3989 0.5000 0.0119
F ×1 at 0.9965 0.0000 0.1744
F ×1 at 0.8492 0.0000 0.8416
F ×1 at 0.1836 0.0000 0.0057
F ×1 at 0.0026 0.5000 0.7594
F ×1 at 0.2312 0.5000 0.2383
F ×1 at 0.7622 0.5000 0.9978
F ×1 at 0.8184 0.0000 0.5309
F ×1 at 0.4619 0.0000 0.2976
F ×1 at 0.6892 0.0000 0.1605
F ×1 at 0.1582 0.0000 0.6939
F ×1 at 0.5431 0.0000 0.8204
F ×1 at 0.2876 0.0000 0.4632
Volume 286.1 Å³ per formula unit, formation energy -3547 kJ/mol

FeN2F5
Space group Pca2_1 (No. 29), 64 atoms in the conventional cell
Cell: a = 15.350 Å, b = 7.008 Å, c = 10.549 Å
Fe ×4 at 0.8362 0.8127 0.8981
Fe ×4 at 0.6791 0.5169 0.0960
N ×4 at 0.8884 0.9668 0.5400
N ×4 at 0.6010 0.3769 0.4195
N ×4 at 0.1197 0.9507 0.7366
N ×4 at 0.6146 0.5238 0.7334
F ×4 at 0.2894 0.9625 0.8729
F ×4 at 0.2298 0.7013 0.1288
F ×4 at 0.1713 0.0589 0.6657
F ×4 at 0.4230 0.4845 0.5221
F ×4 at 0.9325 0.0044 0.6443
F ×4 at 0.5654 0.3326 0.3056
F ×4 at 0.7422 0.6645 0.4973
F ×4 at 0.0705 0.7584 0.4958
F ×4 at 0.5553 0.8069 0.4487
F ×4 at 0.8248 0.6708 0.7446
Volume 141.8 Å³ per formula unit, formation energy -387 kJ/mol